Crystal structures (computed, ±3 kJ/mol per atom)

### Li4CuMn5O12
Space group P-1 (No. 2), 22 atoms in the conventional cell
Cell: a = 4.911 Å, b = 4.990 Å, c = 9.951 Å, α = 89.71 °, β = 82.05 °, γ = 62.67 °
Li ×2 at 0.5380 0.8465 0.7529; neighbours 5 O at 2.00–2.47 Å
Li ×2 at 0.1071 0.8253 0.2382; neighbours 5 O at 2.02–2.13 Å
Mn ×1 at 0.0000 0.0000 0.5000; neighbours 6 O at 1.88–1.92 Å, 2 Mn at 2.81 Å
Mn ×2 at 0.8375 0.8300 0.9980; neighbours 6 O at 1.87–1.95 Å, 1 Mn at 2.82 Å
Mn ×2 at 0.3219 0.3385 0.5146; neighbours 6 O at 1.90–2.26 Å, 1 Mn at 2.81 Å
Cu ×1 at 0.5000 0.5000 0.0000; neighbours 6 O at 1.93–2.25 Å
O ×2 at 0.4542 0.8777 0.1038; neighbours 2 Mn at 1.92–1.94 Å, 2 Li at 2.00–2.13 Å, 1 Cu at 2.06 Å
O ×2 at 0.1610 0.8716 0.8891; neighbours 2 Mn at 1.87–1.89 Å, 2 Li at 2.06–2.09 Å, 1 Cu at 2.25 Å
O ×2 at 0.0874 0.2707 0.3927; neighbours 3 Mn at 1.88–2.14 Å, 1 Li at 2.03 Å
O ×2 at 0.7375 0.9621 0.3866; neighbours 3 Mn at 1.90–2.26 Å, 2 Li at 2.00–2.02 Å
O ×2 at 0.6509 0.3456 0.5981; neighbours 3 Mn at 1.92–1.97 Å, 1 Li at 2.09 Å
O ×2 at 0.1257 0.5189 0.0997; neighbours 2 Mn at 1.92–1.95 Å, 1 Cu at 1.93 Å, 2 Li at 2.03–2.47 Å
Volume 214.1 Å³ per formula unit, formation energy -4123 kJ/mol

---

### Li2CuMn2O6
Space group Cmce (No. 64), 44 atoms in the conventional cell
Cell: a = 8.742 Å, b = 4.924 Å, c = 10.107 Å
Li ×8 at 0.2500 0.5722 0.2500; neighbours 4 O at 1.96–2.00 Å
Mn ×8 at 0.1640 0.5000 0.0000; neighbours 6 O at 1.89–1.92 Å
Cu ×4 at 0.5000 0.0000 0.5000; neighbours 6 O at 1.93–2.15 Å
O ×16 at 0.1864 0.6833 0.6068; neighbours 2 Mn at 1.91 Å, 2 Li at 1.96–2.00 Å, 1 Cu at 2.15 Å
O ×8 at 0.0000 0.3409 0.0947; neighbours 2 Mn at 1.89 Å, 1 Cu at 1.93 Å
Volume 108.8 Å³ per formula unit, formation energy -1884 kJ/mol

---

### Li2Cu3MnO8
Space group P4_332 (No. 212), 56 atoms in the conventional cell
Cell: a = 8.148 Å
Li ×8 at 0.4984 0.4984 0.4984; neighbours 4 O at 1.93 Å
Mn ×4 at 0.6250 0.3750 0.8750; neighbours 6 O at 1.89 Å
Cu ×12 at 0.6278 0.6222 0.1250; neighbours 6 O at 1.95–1.97 Å
O ×24 at 0.6175 0.6067 0.8835; neighbours 1 Mn at 1.89 Å, 1 Li at 1.93 Å, 2 Cu at 1.96 Å
O ×8 at 0.6104 0.1104 0.3896; neighbours 3 Cu at 1.95 Å, 1 Li at 1.95 Å
Volume 135.2 Å³ per formula unit, formation energy -1529 kJ/mol
Same arrangement of atoms: Li2Cr3NbO8, Li2Ti3NbO8, Li2Co3NiO8, Li2Cr3BiO8

---

### Li4Cu3Mn5O16
Space group P1 (No. 1), 28 atoms in the conventional cell
Cell: a = 5.614 Å, b = 5.780 Å, c = 9.237 Å, α = 86.95 °, β = 89.43 °, γ = 61.07 °
Li ×1 at 0.6634 0.6754 0.0986; neighbours 4 O at 1.91–1.99 Å
Li ×1 at 0.9963 0.0215 0.0021; neighbours 4 O at 1.74–1.90 Å
Li ×1 at 0.0084 0.9792 0.5135; neighbours 4 O at 1.77–1.97 Å
Li ×1 at 0.3422 0.3024 0.6015; neighbours 4 O at 1.88–1.93 Å
Mn ×1 at 0.6682 0.6528 0.5167; neighbours 6 O at 1.85–2.09 Å
Mn ×1 at 0.8313 0.3475 0.7834; neighbours 6 O at 1.87–1.94 Å
Mn ×1 at 0.3288 0.3552 0.0136; neighbours 6 O at 1.86–2.02 Å
Mn ×1 at 0.6629 0.1662 0.2866; neighbours 6 O at 1.87–1.93 Å, 1 Mn at 2.77 Å
Mn ×1 at 0.1696 0.1664 0.2859; neighbours 6 O at 1.87–1.94 Å, 1 Mn at 2.77 Å
Cu ×1 at 0.8282 0.8367 0.7919; neighbours 6 O at 1.88–2.28 Å
Cu ×1 at 0.3386 0.8245 0.7897; neighbours 6 O at 1.81–2.34 Å
Cu ×1 at 0.1699 0.6578 0.2884; neighbours 6 O at 1.95–2.02 Å
O ×1 at 0.8254 0.8383 0.4034; neighbours 1 Li at 1.92 Å, 2 Mn at 1.93–1.95 Å, 1 Cu at 2.02 Å
O ×1 at 0.5155 0.9309 0.6478; neighbours 2 Cu at 1.89–2.05 Å, 1 Li at 1.91 Å, 1 Mn at 1.91 Å
O ×1 at 0.6628 0.6563 0.8863; neighbours 2 Cu at 1.81–1.88 Å, 1 Mn at 1.87 Å, 1 Li at 1.97 Å
O ×1 at 0.0045 0.0124 0.7029; neighbours 1 Li at 1.77 Å, 2 Cu at 1.82–1.89 Å, 1 Mn at 1.89 Å
O ×1 at 0.9950 0.0105 0.1912; neighbours 1 Li at 1.74 Å, 2 Mn at 1.87 Å, 1 Cu at 1.95 Å
O ×1 at 0.3317 0.8339 0.4013; neighbours 1 Li at 1.91 Å, 2 Mn at 1.94 Å, 1 Cu at 1.99 Å
O ×1 at 0.9688 0.4946 0.6420; neighbours 2 Mn at 1.86–1.88 Å, 1 Li at 1.88 Å, 1 Cu at 2.28 Å
O ×1 at 0.5508 0.4694 0.6415; neighbours 2 Mn at 1.85–1.89 Å, 1 Li at 1.89 Å, 1 Cu at 2.33 Å
O ×1 at 0.1683 0.6887 0.9180; neighbours 1 Mn at 1.86 Å, 2 Cu at 1.88–2.02 Å, 1 Li at 1.89 Å
O ×1 at 0.8417 0.3150 0.3955; neighbours 3 Mn at 1.92–2.09 Å, 1 Li at 1.97 Å
O ×1 at 0.4923 0.4723 0.1606; neighbours 2 Mn at 1.89–1.97 Å, 1 Li at 1.91 Å, 1 Cu at 2.01 Å
O ×1 at 0.0385 0.4746 0.1597; neighbours 2 Mn at 1.90–1.98 Å, 1 Li at 1.92 Å, 1 Cu at 2.00 Å
O ×1 at 0.3423 0.3106 0.3927; neighbours 2 Mn at 1.87 Å, 1 Li at 1.93 Å, 1 Cu at 1.96 Å
O ×1 at 0.6480 0.2059 0.9087; neighbours 2 Mn at 1.86–1.94 Å, 1 Li at 1.90 Å, 1 Cu at 2.21 Å
O ×1 at 0.4779 0.0459 0.1609; neighbours 3 Mn at 1.92–2.02 Å, 1 Li at 1.99 Å
O ×1 at 0.1452 0.2220 0.9081; neighbours 2 Mn at 1.86–1.92 Å, 1 Li at 1.90 Å, 1 Cu at 2.34 Å
Volume 261.9 Å³ per formula unit, formation energy -4473 kJ/mol

---

### Li2Cu2Mn5O12
Space group P2_1 (No. 4), 42 atoms in the conventional cell
Cell: a = 5.209 Å, b = 8.611 Å, c = 9.624 Å, β = 99.33 °
Li ×2 at 0.4923 0.0980 0.2580; neighbours 6 O at 1.94–2.36 Å
Li ×2 at 0.2534 0.4333 0.4937; neighbours 6 O at 2.05–2.14 Å
Mn ×2 at 0.7492 0.0627 0.9968; neighbours 6 O at 1.91–2.13 Å
Mn ×2 at 0.2438 0.0956 0.4991; neighbours 6 O at 1.86–1.99 Å
Mn ×2 at 0.9880 0.2620 0.2602; neighbours 6 O at 1.86–2.49 Å
Mn ×2 at 0.7438 0.4015 0.0058; neighbours 6 O at 1.89–1.94 Å
Mn ×2 at 0.4891 0.2479 0.7445; neighbours 6 O at 1.83–2.24 Å
Cu ×2 at 0.7489 0.2723 0.5079; neighbours 6 O at 1.82–2.44 Å
Cu ×2 at 0.2375 0.2321 0.9928; neighbours 6 O at 1.95–2.41 Å
O ×2 at 0.8825 0.1218 0.3979; neighbours 1 Cu at 1.88 Å, 2 Mn at 1.94–1.99 Å, 2 Li at 2.11–2.26 Å
O ×2 at 0.1091 0.0617 0.0956; neighbours 3 Mn at 1.92–2.49 Å, 1 Cu at 1.95 Å, 1 Li at 2.35 Å
O ×2 at 0.8117 0.2396 0.8831; neighbours 3 Mn at 1.90–1.97 Å, 1 Cu at 2.30 Å
O ×2 at 0.4011 0.0679 0.8980; neighbours 3 Mn at 1.91–2.24 Å, 1 Cu at 1.95 Å
O ×2 at 0.1762 0.2457 0.6268; neighbours 2 Mn at 1.83–1.86 Å, 1 Li at 2.14 Å, 1 Cu at 2.34 Å
O ×2 at 0.5924 0.1171 0.6022; neighbours 1 Cu at 1.87 Å, 2 Mn at 1.92 Å, 1 Li at 2.06 Å
O ×2 at 0.8697 0.4242 0.4038; neighbours 1 Cu at 1.82 Å, 2 Mn at 1.89–2.13 Å, 1 Li at 2.05 Å
O ×2 at 0.3176 0.2422 0.3670; neighbours 2 Mn at 1.86 Å, 2 Li at 1.94–2.11 Å, 1 Cu at 2.44 Å
O ×2 at 0.0829 0.3855 0.1091; neighbours 3 Mn at 1.89–2.10 Å, 1 Cu at 1.98 Å
O ×2 at 0.6647 0.2449 0.1321; neighbours 3 Mn at 1.90–2.13 Å, 1 Li at 2.06 Å, 1 Cu at 2.41 Å
O ×2 at 0.4006 0.3997 0.8917; neighbours 3 Mn at 1.94–2.03 Å, 1 Cu at 2.00 Å, 1 Li at 2.36 Å
O ×2 at 0.6286 0.4294 0.6094; neighbours 1 Cu at 1.84 Å, 2 Mn at 1.95–2.23 Å, 2 Li at 2.09 Å
Volume 213.0 Å³ per formula unit, formation energy -3468 kJ/mol

---

### Li2CuMn3O8
Space group C2/m (No. 12), 28 atoms in the conventional cell
Cell: a = 9.899 Å, b = 5.676 Å, c = 5.717 Å, β = 122.08 °
Li ×4 at 0.3862 0.5000 0.6401; neighbours 4 O at 1.87–2.09 Å
Mn ×2 at 0.0000 0.5000 0.0000; neighbours 6 O at 1.90–1.93 Å
Mn ×4 at 0.2500 0.7500 0.0000; neighbours 6 O at 1.87–1.94 Å
Cu ×2 at 0.0000 0.5000 0.5000; neighbours 6 O at 1.97–2.23 Å
O ×4 at 0.2305 0.5000 0.2105; neighbours 3 Mn at 1.93 Å, 1 Li at 2.09 Å
O ×8 at 0.0232 0.7268 0.7799; neighbours 2 Mn at 1.90 Å, 1 Li at 1.93 Å, 1 Cu at 1.97 Å
O ×4 at 0.2626 0.5000 0.7997; neighbours 2 Mn at 1.87 Å, 1 Li at 1.87 Å, 1 Cu at 2.23 Å
Volume 136.1 Å³ per formula unit, formation energy -2517 kJ/mol

---

### Li2CuMnO4
Space group I-4m2 (No. 119), 16 atoms in the conventional cell
Cell: a = 4.022 Å, c = 8.279 Å
Li ×2 at 0.5000 0.0000 0.7500; neighbours 6 O at 2.02–2.16 Å
Li ×2 at 0.5000 0.5000 0.0000; neighbours 6 O at 2.01–2.26 Å
Mn ×2 at 0.5000 0.5000 0.5000; neighbours 6 O at 1.88–2.01 Å
Cu ×2 at 0.0000 0.5000 0.7500; neighbours 6 O at 1.98–2.02 Å
O ×4 at 0.0000 0.5000 0.5109; neighbours 1 Cu at 1.98 Å, 2 Mn at 2.01 Å, 3 Li at 2.01–2.16 Å
O ×4 at 0.5000 0.5000 0.7271; neighbours 1 Mn at 1.88 Å, 2 Cu at 2.02 Å, 3 Li at 2.02–2.26 Å
Volume 67.0 Å³ per formula unit, formation energy -1341 kJ/mol
Same arrangement of atoms: Li2CrTiO4, Li2NiMnO4, Li2NiCrO4, Li2CoCuO4

---

### Li5Cu3Mn2O10
Space group P-1 (No. 2), 20 atoms in the conventional cell
Cell: a = 4.972 Å, b = 5.228 Å, c = 7.435 Å, α = 105.12 °, β = 102.55 °, γ = 103.78 °
Li ×1 at 0.5000 0.5000 0.5000; neighbours 6 O at 1.97–2.18 Å
Li ×2 at 0.2113 0.9067 0.3996; neighbours 6 O at 2.03–2.36 Å
Li ×2 at 0.3947 0.2779 0.7843; neighbours 6 O at 2.02–2.17 Å
Mn ×2 at 0.1028 0.6815 0.6931; neighbours 6 O at 1.86–1.94 Å, 1 Mn at 2.80 Å
Cu ×1 at 0.0000 0.5000 0.0000; neighbours 4 O at 1.84–1.87 Å
Cu ×2 at 0.6984 0.8918 0.9007; neighbours 6 O at 1.92–2.41 Å
O ×2 at 0.0607 0.0267 0.8340; neighbours 1 Mn at 1.92 Å, 2 Cu at 1.95–1.99 Å, 2 Li at 2.02–2.12 Å
O ×2 at 0.3235 0.6571 0.9302; neighbours 3 Cu at 1.87–2.41 Å, 1 Mn at 1.92 Å, 2 Li at 2.15–2.17 Å
O ×2 at 0.1315 0.3302 0.5439; neighbours 2 Mn at 1.87–1.94 Å, 4 Li at 1.97–2.36 Å
O ×2 at 0.2170 0.5234 0.2408; neighbours 2 Cu at 1.84–2.33 Å, 1 Mn at 1.93 Å, 3 Li at 2.04–2.18 Å
O ×2 at 0.4435 0.8766 0.6610; neighbours 1 Mn at 1.86 Å, 1 Cu at 1.92 Å, 4 Li at 2.03–2.15 Å
Volume 173.0 Å³ per formula unit, formation energy -3282 kJ/mol